# Relaxed crystal structures (calculated, ±5 kJ/mol per atom)

Na14Mg5Si6Ge3S6O48
Space group P1 (No. 1), 246 atoms in the conventional cell
Cell: a = 8.818 Å, b = 15.374 Å, c = 21.674 Å, α = 92.34 °, β = 90.21 °, γ = 91.82 °
Na: neighbours 5 to 9 O at 2.17–3.05 Å
Mg: neighbours 5 to 6 O at 1.91–2.54 Å
Si: neighbours 4 O at 1.57–1.75 Å
Ge: neighbours 4 to 6 O at 1.70–2.05 Å
S: neighbours 4 O at 1.43–1.53 Å
O: neighbours 0 to 1 Si at 1.57–1.75 Å, 0 to 1 Mg at 1.91–2.54 Å, 0 to 4 Na at 2.17–3.05 Å, 0 to 1 S at 1.43–1.53 Å, 0 to 1 Ge at 1.70–2.05 Å
Volume 978.1 Å³ per formula unit, formation energy -18542 kJ/mol

LiFe8O16
Space group Pm (No. 6), 25 atoms in the conventional cell
Cell: a = 9.652 Å, b = 2.863 Å, c = 9.947 Å, β = 91.30 °
Li ×1 at 0.5362 0.0000 0.3906
Fe ×1 at 0.3259 0.5000 0.8844
Fe ×1 at 0.1571 0.5000 0.3721
Fe ×1 at 0.8367 0.0000 0.3855
Fe ×1 at 0.6496 0.0000 0.8669
Fe ×1 at 0.6705 0.5000 0.1741
Fe ×1 at 0.8508 0.5000 0.7008
Fe ×1 at 0.1689 0.0000 0.6802
Fe ×1 at 0.3474 0.0000 0.1913
O ×1 at 0.2986 0.5000 0.6968
O ×1 at 0.0454 0.5000 0.6856
O ×1 at 0.3703 0.5000 0.3194
O ×1 at 0.3301 0.5000 0.0710
O ×1 at 0.7932 0.0000 0.1830
O ×1 at 0.5427 0.0000 0.1825
O ×1 at 0.8601 0.0000 0.8213
O ×1 at 0.8304 0.0000 0.5808
O ×1 at 0.6828 0.5000 0.3664
O ×1 at 0.9635 0.5000 0.3741
O ×1 at 0.6610 0.5000 0.7350
O ×1 at 0.6695 0.5000 0.9926
O ×1 at 0.1964 0.0000 0.8720
O ×1 at 0.4483 0.0000 0.8744
O ×1 at 0.1698 0.0000 0.2362
O ×1 at 0.1864 0.0000 0.5016
Volume 274.7 Å³ per formula unit, formation energy -3205 kJ/mol

CdTlIn2
Space group I-4m2 (No. 119), 8 atoms in the conventional cell
Cell: a = 4.670 Å, c = 9.152 Å
Tl ×2 at 0.5000 0.0000 0.2500
Cd ×2 at 0.0000 0.0000 0.5000
In ×2 at 0.5000 0.5000 0.5000
In ×2 at 0.0000 0.5000 0.2500
Volume 99.8 Å³ per formula unit, formation energy 12 kJ/mol

Mg2Tm
Space group Fd-3m (No. 227), 24 atoms in the conventional cell, origin choice 2
Cell: a = 8.444 Å
Tm ×8 at 0.1250 0.6250 0.1250
Mg ×16 at 0.7500 0.5000 0.2500
Volume 75.3 Å³ per formula unit, formation energy -24 kJ/mol

Dy2CuGe6
Space group Cm (No. 8), 18 atoms in the conventional cell
Cell: a = 21.096 Å, b = 3.963 Å, c = 4.119 Å, β = 90.47 °
Dy ×2 at 0.4961 0.5000 0.0126
Dy ×2 at 0.3309 0.0000 0.0071
Cu ×2 at 0.2748 0.5000 0.5378
Ge ×2 at 0.2149 0.5000 0.0185
Ge ×2 at 0.0988 0.5000 0.9455
Ge ×2 at 0.4571 0.0000 0.5120
Ge ×2 at 0.3840 0.5000 0.5029
Ge ×2 at 0.0979 0.0000 0.5189
Ge ×2 at 0.2136 0.0000 0.4445
Volume 172.2 Å³ per formula unit, formation energy -413 kJ/mol

Eu4Pd12B
Space group P4/mmm (No. 123), 17 atoms in the conventional cell
Cell: a = 4.177 Å, c = 16.243 Å
Eu ×2 at 0.5000 0.5000 0.8663
Eu ×2 at 0.5000 0.5000 0.3782
B ×1 at 0.0000 0.0000 0.0000
Pd ×2 at 0.5000 0.0000 0.0000
Pd ×4 at 0.5000 0.0000 0.2536
Pd ×2 at 0.5000 0.0000 0.5000
Pd ×2 at 0.0000 0.0000 0.8692
Pd ×2 at 0.0000 0.0000 0.3759
Volume 283.4 Å³ per formula unit, formation energy -998 kJ/mol